# Ternary oxides from K2O and oxides of group 4 (computed, machine-learned potential, ±3 kcal/mol)

| element | reaction | energy per formula unit of product (kcal/mol) | change in volume (%) |
| --- | --- | --- | --- |
| Ti | TiO2 + 2 K2O -> K4TiO4 | -80 | 6.2 |
| Zr | ZrO2 + 2 K2O -> K4ZrO4 | -45 | 11.8 |
| Hf | HfO2 + 2 K2O -> K4HfO4 | -45 | 11.5 |

---

# Ternary oxides from Eu2O3 and oxides of the alkali metals (±0.07 eV)

element  reaction                 energy per formula unit of product (eV)
Li       Li2O + Eu2O3 ⟶ 2 LiEuO2  0.07
Na       Na2O + Eu2O3 ⟶ 2 NaEuO2  -0.40
K        K2O + Eu2O3 ⟶ 2 KEuO2    -0.61
Rb       Rb2O + Eu2O3 ⟶ 2 RbEuO2  -0.56

---

# Average voltages against Na, lowest structures at 0 K (±0.15 V)

- TaO2: step TaO2 to NaTa4O8, Na per unit of it 0 to 0.25, voltage against Na metal 2.56 V
- TiO2: step TiO2 to NaTi5O10, Na per unit of it 0 to 0.2, voltage against Na metal 1.46 V
- TiO2: step NaTi5O10 to NaTi2O4, Na per unit of it 0.2 to 0.5, voltage against Na metal 1.29 V
- TiO2: step NaTi2O4 to NaTiO2, Na per unit of it 0.5 to 1, voltage against Na metal 0.61 V
- TiP2O7: step TiP2O7 to NaTi2P4O14, Na per unit of it 0 to 0.5, voltage against Na metal 2.95 V
- TiP2O7: step NaTi2P4O14 to NaTiP2O7, Na per unit of it 0.5 to 1, voltage against Na metal 2.61 V

---

# Crystal structures (±3 kJ/mol per atom)

RbLi2B3Sb2O9
Space group P2/c (No. 13), 34 atoms in the conventional cell
Cell: a = 6.390 Å, b = 5.591 Å, c = 12.602 Å, β = 92.43 °
Rb ×2 at 0.0000 0.9037 0.7500
Li ×4 at 0.5234 0.8876 0.8591
B ×4 at 0.1657 0.1633 0.9796
B ×2 at 0.5000 0.4038 0.7500
Sb ×4 at 0.2700 0.3694 0.5348
O ×4 at 0.0052 0.2668 0.9159
O ×4 at 0.2734 0.9743 0.9432
O ×4 at 0.2171 0.7353 0.5768
O ×4 at 0.3964 0.2558 0.6723
O ×2 at 0.5000 0.6410 0.7500
Volume 224.9 Å³ per formula unit, formation energy -3585 kJ/mol

---

Li4CrO5
Space group P-1 (No. 2), 20 atoms in the conventional cell
Cell: a = 4.916 Å, b = 5.057 Å, c = 7.455 Å, α = 105.67 °, β = 103.19 °, γ = 102.39 °
Li ×2 at 0.5843 0.1738 0.7016
Li ×1 at 0.0000 0.0000 0.5000
Li ×1 at 0.5000 0.0000 0.0000
Li ×2 at 0.2115 0.3779 0.8994
Li ×2 at 0.6774 0.3909 0.3922
Cr ×2 at 0.0885 0.2663 0.2206
O ×2 at 0.8743 0.2082 0.9830
O ×2 at 0.7826 0.0195 0.2463
O ×2 at 0.3165 0.1888 0.4156
O ×2 at 0.9470 0.4185 0.6566
O ×2 at 0.5886 0.6064 0.8409
Volume 83.0 Å³ per formula unit, formation energy -1943 kJ/mol

---

KAlSi2O6
Space group I4_1/a (No. 88), 160 atoms in the conventional cell, origin choice 2
Cell: a = 12.913 Å, c = 13.834 Å
K ×16 at 0.6125 0.1178 0.1416
Al ×16 at 0.6360 0.0822 0.6216
Si ×16 at 0.3969 0.8613 0.5855
Si ×16 at 0.1481 0.8017 0.4185
O ×16 at 0.6452 0.3114 0.2314
O ×16 at 0.5817 0.9881 0.8661
O ×16 at 0.0678 0.3785 0.6366
O ×16 at 0.5129 0.6203 0.6666
O ×16 at 0.2969 0.9263 0.6194
O ×16 at 0.9438 0.8825 0.2168
Volume 144.2 Å³ per formula unit, formation energy -3070 kJ/mol

---

# Crystal structures (±0.7 kcal/mol per atom)

LiCrPO4F
Space group Pnna (No. 52), 64 atoms in the conventional cell
Cell: a = 12.602 Å, b = 10.354 Å, c = 6.227 Å
Li ×4 at 0.3555 0.2500 0.2500
Li ×4 at 0.0000 0.0000 0.0000
Cr ×4 at 0.8653 0.7500 0.7500
Cr ×4 at 0.0000 0.5000 0.0000
P ×4 at 0.4344 0.7500 0.7500
P ×4 at 0.7500 0.5000 0.9184
O ×8 at 0.7548 0.6208 0.7717
O ×8 at 0.9871 0.3657 0.7768
O ×8 at 0.1507 0.5087 0.9433
O ×8 at 0.1327 0.2265 0.9452
F ×8 at 0.9778 0.6167 0.7589
Volume 101.6 Å³ per formula unit, formation energy -484 kcal/mol

Sr2CuCO5
Space group I4/m (No. 87), 72 atoms in the conventional cell
Cell: a = 7.773 Å, c = 14.867 Å
Sr ×4 at 0.0000 0.0000 0.1281
Sr ×4 at 0.0000 0.0000 0.3519
Sr ×8 at 0.5000 0.0000 0.1355
Cu ×8 at 0.7500 0.2500 0.2500
C ×8 at 0.2442 0.7358 0.0000
O ×8 at 0.2655 0.0776 0.0000
O ×16 at 0.2636 0.3249 0.0750
O ×16 at 0.0001 0.7500 0.2396
Volume 112.3 Å³ per formula unit, formation energy -476 kcal/mol

NaLa2Ga2PS5O24
Space group P1 (No. 1), 105 atoms in the conventional cell
Cell: a = 8.097 Å, b = 8.143 Å, c = 24.099 Å, α = 89.34 °, β = 89.37 °, γ = 60.38 °
Na: neighbours 4 to 8 O at 2.27–2.84 Å
La: neighbours 7 to 9 O at 2.26–2.88 Å
Ga: neighbours 6 O at 1.83–2.05 Å
P: neighbours 4 O at 1.51–1.57 Å
S: neighbours 4 O at 1.45–1.51 Å
O: neighbours 0 to 1 S at 1.45–1.51 Å, 0 to 1 Ga at 1.83–2.05 Å, 0 to 1 Na at 2.27–2.84 Å, 0 to 1 P at 1.51–1.57 Å, 0 to 2 La at 2.26–2.88 Å
Volume 460.3 Å³ per formula unit, formation energy -1778 kcal/mol

NaLaO2
Space group C2/c (No. 15), 32 atoms in the conventional cell
Cell: a = 6.858 Å, b = 13.917 Å, c = 6.444 Å, β = 122.14 °
Na ×4 at 0.0000 0.1962 0.7500
Na ×4 at 0.5000 0.0708 0.2500
La ×4 at 0.0000 0.0569 0.2500
La ×4 at 0.0000 0.3180 0.2500
O ×8 at 0.2373 0.3133 0.6989
O ×8 at 0.2748 0.4383 0.3014
Volume 65.1 Å³ per formula unit, formation energy -268 kcal/mol

---

# Ternary oxides from Nb2O5 and oxides of the pnictogens (±2 kcal/mol)

| element | reaction | reaction energy per formula unit formed (kcal/mol) |
| --- | --- | --- |
| As | As2O3 + Nb2O5 ⟶ 2 NbAsO4 | 5 |
| Sb | Sb2O3 + Nb2O5 ⟶ 2 NbSbO4 | -5 |
| Bi | Bi2O3 + Nb2O5 ⟶ 2 BiNbO4 | -11 |

---

# Ternary oxides from Fe2O3 and oxides of the lanthanides (±8 kJ/mol)

- La: reaction La2O3 + Fe2O3 = 2 LaFeO3, energy per formula unit of product -60 kJ/mol
- Ce: reaction Ce2O3 + Fe2O3 = 2 CeFeO3, energy per formula unit of product -51 kJ/mol
- Pr: reaction Pr2O3 + Fe2O3 = 2 PrFeO3, energy per formula unit of product -47 kJ/mol
- Nd: reaction Nd2O3 + Fe2O3 = 2 NdFeO3, energy per formula unit of product -45 kJ/mol
- Sm: reaction Sm2O3 + Fe2O3 = 2 SmFeO3, energy per formula unit of product -34 kJ/mol
- Eu: reaction Eu2O3 + Fe2O3 = 2 EuFeO3, energy per formula unit of product -23 kJ/mol
- Gd: reaction Gd2O3 + Fe2O3 = 2 GdFeO3, energy per formula unit of product -32 kJ/mol
- Tb: reaction Tb2O3 + Fe2O3 = 2 TbFeO3, energy per formula unit of product -28 kJ/mol
- Dy: reaction Dy2O3 + Fe2O3 = 2 DyFeO3, energy per formula unit of product -25 kJ/mol
- Ho: reaction Ho2O3 + Fe2O3 = 2 HoFeO3, energy per formula unit of product -22 kJ/mol
- Er: reaction Er2O3 + Fe2O3 = 2 ErFeO3, energy per formula unit of product -22 kJ/mol
- Tm: reaction Tm2O3 + Fe2O3 = 2 TmFeO3, energy per formula unit of product -18 kJ/mol
- Lu: reaction Lu2O3 + Fe2O3 = 2 LuFeO3, energy per formula unit of product -10 kJ/mol

---

# Crystal structures (±0.05 eV per atom)

### Ca13H12Si10O34F10
Space group R-3 (No. 148), 237 atoms in the conventional cell
Cell: a = 9.301 Å, c = 36.454 Å
Ca ×3 at 0.3333 0.6667 0.6667; neighbours 6 O at 2.35 Å
Ca ×18 at 0.9510 0.1849 0.3466; neighbours 4 F at 2.31–2.44 Å, 4 O at 2.37–2.60 Å
Ca ×18 at 0.7709 0.9741 0.4284; neighbours 3 F at 2.26–2.56 Å, 5 O at 2.34–2.70 Å
Si ×6 at 0.6667 0.3333 0.4506; neighbours 4 O at 1.57–1.64 Å
Si ×18 at 0.9680 0.4222 0.4063; neighbours 4 O at 1.60–1.66 Å
Si ×6 at 0.3333 0.6667 0.3989; neighbours 4 O at 1.59–1.63 Å
H ×18 at 0.7032 0.9625 0.5034; neighbours 1 O at 0.97 Å
H ×18 at 0.5335 0.8005 0.4928; neighbours 1 O at 0.99 Å
O ×6 at 0.6667 0.3333 0.4937; neighbours 1 Si at 1.57 Å
O ×18 at 0.6132 0.1510 0.4328; neighbours 2 Si at 1.64 Å, 1 Ca at 2.70 Å
O ×18 at 0.4466 0.8536 0.4151; neighbours 2 Si at 1.63–1.66 Å, 1 Ca at 2.69 Å
O ×18 at 0.9711 0.2567 0.4161; neighbours 1 Si at 1.60 Å, 3 Ca at 2.34–2.60 Å
O ×6 at 0.3333 0.6667 0.3552; neighbours 1 Si at 1.59 Å, 3 Ca at 2.37 Å
O ×18 at 0.4951 0.0812 0.3638; neighbours 1 Si at 1.61 Å, 3 Ca at 2.35–2.40 Å
O ×18 at 0.6542 0.8662 0.4874; neighbours 2 H at 0.97–0.99 Å, 1 Ca at 2.39 Å
F ×18 at 0.7144 0.9428 0.3638; neighbours 4 Ca at 2.31–2.40 Å
F ×6 at 0.0000 0.0000 0.3855; neighbours 6 Ca at 2.44–2.56 Å
F ×6 at 0.0000 0.0000 0.4564; neighbours 3 Ca at 2.26 Å
Volume 910.3 Å³ per formula unit, formation energy −239.33 eV per formula unit

### MgNiCrP2O9
Space group Pnma (No. 62), 56 atoms in the conventional cell
Cell: a = 13.867 Å, b = 6.185 Å, c = 7.173 Å
Mg ×4 at 0.2742 0.7500 0.9089; neighbours 5 O at 2.13–2.22 Å
Cr ×4 at 0.3811 0.7500 0.3539; neighbours 6 O at 1.70–2.04 Å
Ni ×4 at 0.5000 0.5000 0.0000; neighbours 6 O at 1.96–2.09 Å
P ×4 at 0.4315 0.2500 0.3536; neighbours 4 O at 1.50–1.53 Å
P ×4 at 0.1944 0.7500 0.3832; neighbours 4 O at 1.53–1.57 Å
O ×8 at 0.8625 0.0373 0.6140; neighbours 1 P at 1.53 Å, 1 Ni at 2.09 Å, 1 Mg at 2.16 Å
O ×4 at 0.9740 0.2500 0.3407; neighbours 1 P at 1.51 Å, 2 Ni at 1.96 Å
O ×4 at 0.4450 0.7500 0.1516; neighbours 1 Cr at 1.70 Å, 2 Ni at 2.04 Å
O ×4 at 0.2601 0.7500 0.2052; neighbours 1 P at 1.57 Å, 1 Cr at 1.99 Å, 1 Mg at 2.13 Å
O ×8 at 0.8613 0.4391 0.1224; neighbours 1 P at 1.53 Å, 1 Cr at 1.95 Å, 1 Mg at 2.22 Å
O ×4 at 0.7701 0.7500 0.9592; neighbours 1 P at 1.54 Å, 1 Cr at 2.04 Å
O ×4 at 0.9866 0.7500 0.9901; neighbours 1 P at 1.50 Å, 1 Cr at 1.84 Å
Volume 153.8 Å³ per formula unit, formation energy −33.15 eV per formula unit

---

# Ternary oxides from As2O5 and oxides of the 3d metals (±0.15 eV)

{"element": "Mn", "reaction": "MnO + As2O5 ⟶ MnAs2O6", "reaction energy per formula unit formed (eV)": "-1.83", "change in volume (%)": "-12.2"}
{"element": "Co", "reaction": "CoO + As2O5 ⟶ CoAs2O6", "reaction energy per formula unit formed (eV)": "-1.53", "change in volume (%)": "-18.3"}
{"element": "Ni", "reaction": "NiO + As2O5 ⟶ NiAs2O6", "reaction energy per formula unit formed (eV)": "-1.30", "change in volume (%)": "-15.4"}

---

# Crystal structures (±0.03 eV per atom)

### Li2CoVO4
Space group Imma (No. 74), 32 atoms in the conventional cell
Cell: a = 5.836 Å, b = 5.877 Å, c = 8.182 Å
Li ×4; neighbours 6 O at 2.14–2.23 Å
Li ×4; neighbours 6 O at 2.02–2.09 Å
V ×4; neighbours 6 O at 1.86–2.00 Å
Co ×4; neighbours 6 O at 2.07 Å
O ×8; neighbours 2 V at 2.00 Å, 3 Li at 2.02–2.14 Å, 1 Co at 2.07 Å
O ×8; neighbours 1 V at 1.86 Å, 2 Co at 2.07 Å, 3 Li at 2.09–2.23 Å
Volume 70.1 Å³ per formula unit, formation energy -17.24 eV per formula unit

### Na8Zn3SnSi3S3O24
Space group P1 (No. 1), 126 atoms in the conventional cell
Cell: a = 8.929 Å, b = 8.952 Å, c = 21.669 Å, α = 91.11 °, β = 91.83 °, γ = 119.15 °
Na: neighbours 5 to 9 O at 2.23–3.05 Å
Zn: neighbours 4 to 5 O at 1.87–2.25 Å
Si: neighbours 4 O at 1.59–1.68 Å
Sn: neighbours 6 O at 1.95–2.23 Å
S: neighbours 4 O at 1.45–1.52 Å
O: neighbours 0 to 1 S at 1.45–1.52 Å, 0 to 2 Zn at 1.87–2.25 Å, 0 to 4 Na at 2.23–3.05 Å, 0 to 1 Si at 1.59–1.68 Å, 0 to 1 Sn at 1.95–2.23 Å
Volume 503.6 Å³ per formula unit, formation energy -91.94 eV per formula unit